## Relaxed crystal structures (computed, machine-learned potential, ±5 kJ/mol per atom)

ScAlCO
Space group P6_3mc (No. 186), 8 atoms in the conventional cell
Cell: a = 3.236 Å, c = 10.145 Å
Sc ×2 at 0.6667 0.3333 0.8036
Al ×2 at 0.0000 0.0000 0.5205
C ×2 at 0.3333 0.6667 0.9418
O ×2 at 0.0000 0.0000 0.6974
Volume 46.0 Å³ per formula unit, formation energy -773 kJ/mol

---

LuCr6Al6
Space group Immm (No. 71), 26 atoms in the conventional cell
Cell: a = 5.061 Å, b = 8.698 Å, c = 8.768 Å
Lu ×2 at 0.5000 0.0000 0.0000
Al ×4 at 0.5000 0.3448 0.0000
Al ×4 at 0.0000 0.5000 0.8285
Al ×4 at 0.0000 0.8119 0.0000
Cr ×8 at 0.2500 0.2500 0.7500
Cr ×4 at 0.5000 0.5000 0.2588
Volume 193.0 Å³ per formula unit, formation energy -155 kJ/mol

---

Li3V3P8O29
Space group P1 (No. 1), 86 atoms in the conventional cell
Cell: a = 9.509 Å, b = 9.521 Å, c = 13.803 Å, α = 83.61 °, β = 83.71 °, γ = 60.71 °
Li: neighbours 4 O at 1.84–2.37 Å
V: neighbours 6 O at 1.77–2.00 Å
P: neighbours 4 O at 1.45–1.60 Å
O: neighbours 1 to 2 P at 1.45–1.60 Å, 0 to 2 Li at 1.84–2.37 Å, 0 to 1 V at 1.77–2.00 Å
Volume 540.5 Å³ per formula unit, formation energy -9781 kJ/mol